Crystal structure (computed, ±0.03 eV/atom)

Ca4Ce2TiB4Si4O24
Space group P2/c (No. 13), 78 atoms in the conventional cell
Cell: a = 10.205 Å, b = 4.729 Å, c = 18.848 Å, β = 112.02 °
Ca ×4 at 0.1615 0.9940 0.2460; neighbours 8 O at 2.30–2.67 Å
Ca ×4 at 0.4278 0.0240 0.1555; neighbours 8 O at 2.30–2.81 Å
Ce ×4 at 0.1535 0.9809 0.4620; neighbours 8 O at 2.14–2.63 Å
Ti ×2 at 0.5000 0.0000 0.5000; neighbours 6 O at 1.91–1.96 Å
Si ×4 at 0.8559 0.5115 0.3994; neighbours 4 O at 1.60–1.66 Å
Si ×4 at 0.6609 0.4924 0.1146; neighbours 4 O at 1.59–1.64 Å
B ×4 at 0.0512 0.4683 0.3287; neighbours 4 O at 1.42–1.52 Å
B ×4 at 0.6339 0.5299 0.2549; neighbours 4 O at 1.39–1.54 Å
O ×4 at 0.0599 0.7584 0.0405; neighbours 1 Si at 1.63 Å, 2 Ce at 2.38–2.40 Å
O ×4 at 0.2557 0.6769 0.1750; neighbours 1 B at 1.54 Å, 1 Si at 1.64 Å, 2 Ca at 2.43–2.53 Å
O ×4 at 0.7773 0.2866 0.4334; neighbours 1 Si at 1.60 Å, 1 Ce at 2.22 Å, 1 Ca at 2.47 Å
O ×4 at 0.9652 0.3290 0.3698; neighbours 1 B at 1.52 Å, 1 Si at 1.66 Å, 1 Ca at 2.61 Å, 1 Ce at 2.63 Å
O ×4 at 0.3544 0.8339 0.0273; neighbours 1 Ti at 1.91 Å, 1 Ce at 2.14 Å, 1 Ca at 2.42 Å
O ×4 at 0.3555 0.2361 0.2444; neighbours 1 B at 1.39 Å, 3 Ca at 2.30–2.52 Å
O ×4 at 0.0580 0.7666 0.3370; neighbours 1 B at 1.42 Å, 1 Ce at 2.41 Å, 2 Ca at 2.45–2.56 Å
O ×4 at 0.1908 0.3188 0.3670; neighbours 1 B at 1.51 Å, 1 Si at 1.64 Å, 1 Ce at 2.53 Å, 1 Ca at 2.67 Å
O ×4 at 0.6623 0.6639 0.1894; neighbours 1 B at 1.51 Å, 1 Si at 1.62 Å, 2 Ca at 2.35–2.81 Å
O ×4 at 0.4590 0.2557 0.4130; neighbours 1 Si at 1.59 Å, 1 Ti at 1.95 Å, 1 Ca at 2.31 Å
O ×4 at 0.3439 0.7444 0.4437; neighbours 1 Si at 1.61 Å, 1 Ti at 1.96 Å, 1 Ce at 2.38 Å
O ×2 at 0.5000 0.6551 0.2500; neighbours 2 B at 1.46 Å, 2 Ca at 2.40 Å
O ×2 at 0.0000 0.3586 0.2500; neighbours 2 B at 1.47 Å, 2 Ca at 2.41 Å
Volume 421.6 Å³ per formula unit, formation energy -3.289 eV/atom